# E2ZnIn (Fm-3m), E = La, Pr, Sm, Gd and Lu (computed, ±1.2 kcal/mol per atom)

{"compound": "La2ZnIn", "a (Å)": "7.699", "volume per formula unit (Å³)": "114.1", "shortest distance from E (Å)": "3.33", "formation energy from the elements (kcal/mol)": "-42"}
{"compound": "Pr2ZnIn", "a (Å)": "7.532", "volume per formula unit (Å³)": "106.8", "shortest distance from E (Å)": "3.26", "formation energy from the elements (kcal/mol)": "-44"}
{"compound": "Sm2ZnIn", "a (Å)": "7.423", "volume per formula unit (Å³)": "102.3", "shortest distance from E (Å)": "3.21", "formation energy from the elements (kcal/mol)": "-45"}
{"compound": "Gd2ZnIn", "a (Å)": "7.362", "volume per formula unit (Å³)": "99.8", "shortest distance from E (Å)": "3.19", "formation energy from the elements (kcal/mol)": "-44"}
{"compound": "Lu2ZnIn", "a (Å)": "7.136", "volume per formula unit (Å³)": "90.8", "shortest distance from E (Å)": "3.09", "formation energy from the elements (kcal/mol)": "-39"}

* * *

# M2ZnIn (Fm-3m), M = Sc, Y and La

Sc2ZnIn: a 6.868 Å; M–In distance 2.97 Å; formation energy -40 kcal/mol. Y2ZnIn: a 7.297 Å; M–In distance 3.16 Å; formation energy -46 kcal/mol. La2ZnIn: a 7.699 Å; M–In distance 3.33 Å; formation energy -42 kcal/mol.

* * *

# LAc3 (I4/mmm), L = La, Ce, Dy, Er, Tm, Yb and Lu (±0.07 eV/atom)

LaAc3: a 5.529 Å; c 11.053 Å; volume per formula unit 169.0 Å³; L–Ac distance 3.91 Å; formation energy 0.008 eV/atom. CeAc3: a 5.499 Å; c 10.936 Å; volume per formula unit 165.3 Å³; L–Ac distance 3.88 Å; formation energy 0.027 eV/atom. DyAc3: a 5.441 Å; c 10.847 Å; volume per formula unit 160.5 Å³; L–Ac distance 3.84 Å; formation energy 0.048 eV/atom. ErAc3: a 5.434 Å; c 10.837 Å; volume per formula unit 160.0 Å³; L–Ac distance 3.84 Å; formation energy 0.053 eV/atom. TmAc3: a 5.433 Å; c 10.845 Å; volume per formula unit 160.0 Å³; L–Ac distance 3.84 Å; formation energy 0.052 eV/atom. YbAc3: a 5.532 Å; c 11.055 Å; volume per formula unit 169.2 Å³; L–Ac distance 3.91 Å; formation energy 0.024 eV/atom. LuAc3: a 5.412 Å; c 10.837 Å; volume per formula unit 158.7 Å³; L–Ac distance 3.83 Å; formation energy 0.061 eV/atom.